## Crystal structures (computed, ±5 kJ/mol per atom)

### LiIr2Al
Space group Fm-3m (No. 225), 16 atoms in the conventional cell
Cell: a = 5.862 Å
Li ×4 at 0.5000 0.5000 0.5000
Al ×4 at 0.5000 0.5000 0.0000
Ir ×8 at 0.7500 0.7500 0.7500
Volume 50.3 Å³ per formula unit, formation energy -182 kJ/mol

### SiO2
Space group Im-3m (No. 229), 288 atoms in the conventional cell
Cell: a = 20.302 Å
Si ×96 at 0.8223 0.5790 0.0737
O ×48 at 0.1223 0.3923 0.1223
O ×48 at 0.8938 0.3342 0.5000
O ×48 at 0.0000 0.4278 0.3263
O ×48 at 0.5997 0.0997 0.2500
Volume 87.2 Å³ per formula unit, formation energy -904 kJ/mol

### Na2In2GeS6
Space group Cc (No. 9), 44 atoms in the conventional cell
Cell: a = 12.125 Å, b = 7.780 Å, c = 12.238 Å, β = 109.05 °
Na ×4 at 0.7184 0.1953 0.6629
Na ×4 at 0.4982 0.5748 0.4970
In ×4 at 0.5360 0.0805 0.3084
In ×4 at 0.3518 0.9344 0.0025
Ge ×4 at 0.2898 0.7776 0.2498
S ×4 at 0.5164 0.2244 0.4777
S ×4 at 0.4146 0.1937 0.1210
S ×4 at 0.4817 0.7719 0.2993
S ×4 at 0.2131 0.0038 0.3054
S ×4 at 0.7470 0.0465 0.3350
S ×4 at 0.7157 0.2482 0.0611
Volume 272.8 Å³ per formula unit, formation energy -986 kJ/mol